## Crystal structure (calculated, machine-learned potential, ±1.2 kcal/mol per atom)

### NiH12GeO6F6
Space group R-3 (No. 148), 78 atoms in the conventional cell
Cell: a = 9.404 Å, c = 9.585 Å
Ni ×3 at 0.0000 0.0000 0.0000
Ge ×3 at 0.0000 0.0000 0.5000
H ×18 at 0.8426 0.8111 0.2170
H ×18 at 0.6219 0.8628 0.5558
O ×18 at 0.5123 0.8472 0.5473
F ×18 at 0.9154 0.8205 0.3922
Volume 244.7 Å³ per formula unit, formation energy -959 kcal/mol